## Crystal structures of Hf2N2O (calculated, from a machine-learned potential, ±0.8 kcal/mol)

A) P1, 63.3 Å³ per formula unit, energy above the lowest 0.2 kcal/mol; a = 8.683 Å, b = 8.696 Å, c = 8.697 Å, α = 109.6 °, β = 109.5 °, γ = 109.3 °
   Hf: 3 to 5 N at 2.07–2.26 Å, 1 to 3 O at 2.10–2.30 Å
   N: 4 Hf at 2.07–2.26 Å
   O: 4 Hf at 2.10–2.30 Å

B) P2/c, 62.2 Å³ per formula unit, energy above the lowest 10.3 kcal/mol; a = 5.783 Å, b = 5.473 Å, c = 7.889 Å, β = 94.5 °
   Hf: 3 to 5 N at 2.05–2.29 Å, 1 to 3 O at 2.11–2.29 Å
   N: 4 Hf at 2.05–2.29 Å
   O: 4 Hf at 2.11–2.29 Å

C) P1, 63.3 Å³ per formula unit, energy above the lowest 0.0 kcal/mol; a = 8.675 Å, b = 8.691 Å, c = 8.699 Å, α = 109.3 °, β = 109.5 °, γ = 109.4 °
   Hf: 3 to 5 N at 2.07–2.25 Å, 1 to 3 O at 2.13–2.31 Å
   N: 4 Hf at 2.07–2.25 Å
   O: 4 Hf at 2.13–2.31 Å

D) P-3m1, 69.6 Å³ per formula unit, energy above the lowest 13.8 kcal/mol; a = 6.405 Å, c = 15.670 Å
   Hf: 3 to 6 N at 2.06–2.21 Å, 0 to 3 O at 2.08–2.10 Å
   N: 4 Hf at 2.06–2.21 Å
   O: 3 Hf at 2.08–2.10 Å